## Crystal structures (computed, ±1.5 kcal/mol per atom)

PaP2
Space group P4/mmm (No. 123), 3 atoms in the conventional cell
Cell: a = 3.613 Å, c = 4.857 Å
Pa ×1 at 0.5000 0.5000 0.0000
P ×2 at 0.0000 0.0000 0.2725
Volume 63.4 Å³ per formula unit, formation energy −62 kcal/mol

---

UZrAl6
Space group P4/mmm (No. 123), 8 atoms in the conventional cell
Cell: a = 4.165 Å, c = 8.310 Å
Zr ×1 at 0.0000 0.0000 0.5000
U ×1 at 0.0000 0.0000 0.0000
Al ×1 at 0.5000 0.5000 0.0000
Al ×1 at 0.5000 0.5000 0.5000
Al ×4 at 0.5000 0.0000 0.2553
Volume 144.2 Å³ per formula unit, formation energy −74 kcal/mol
Same arrangement of atoms: LaThPb6, LaYIn6, LaCeIn6, LaEuPd6